Crystal structures of Fe2O3F (computed, machine-learned potential, ±0.9 kcal/mol)

A) Pmn2_1, 61.8 Å³ per formula unit, energy above the lowest 0.0 kcal/mol
   Fe: 4 to 5 O at 1.87–2.04 Å, 1 to 2 F at 2.05–2.14 Å
   O: 3 Fe at 1.87–2.04 Å
   F: 3 Fe at 2.05–2.14 Å
B) P1, 61.1 Å³ per formula unit, energy above the lowest 4.4 kcal/mol
   Fe: 4 to 5 O at 1.81–2.06 Å, 1 to 2 F at 1.95–2.13 Å
   O: 3 Fe at 1.81–2.06 Å
   F: 3 Fe at 1.95–2.13 Å
C) Cmcm, 61.7 Å³ per formula unit, energy above the lowest 1.2 kcal/mol
   Fe: 4 to 5 O at 1.86–1.99 Å, 1 to 2 F at 1.99–2.23 Å
   O: 3 Fe at 1.86–1.99 Å
   F: 3 Fe at 1.99–2.23 Å

---

Crystal structures of Fe2P3O12 (±7 meV/atom)

1) P-1, 198.7 Å³ per formula unit, relative energy 2 meV/atom; a = 7.942 Å, b = 7.957 Å, c = 8.420 Å, α = 90.1 °, β = 116.9 °, γ = 119.1 °
   Fe: 6 O at 1.82–2.03 Å
   P: 4 O at 1.49–1.58 Å
   O: 1 P at 1.49–1.58 Å, 1 Fe at 1.82–2.03 Å
2) P2_1/c, 187.8 Å³ per formula unit, relative energy 1 meV/atom; a = 7.935 Å, b = 8.283 Å, c = 13.683 Å, β = 123.4 °
   Fe: 6 O at 1.80–2.03 Å
   P: 4 O at 1.50–1.56 Å
   O: 1 P at 1.50–1.56 Å, 1 Fe at 1.80–2.03 Å
3) R-3c, 229.0 Å³ per formula unit, relative energy 49 meV/atom; a = 8.625 Å, c = 21.330 Å
   Fe: 6 O at 1.92–2.07 Å
   P: 4 O at 1.50–1.55 Å
   O: 1 P at 1.50–1.55 Å, 1 Fe at 1.92–2.07 Å
4) R3, 199.4 Å³ per formula unit, relative energy 0 meV/atom; a = 8.007 Å, c = 21.552 Å
   Fe: 6 O at 1.82–1.96 Å
   P: 4 O at 1.48–1.57 Å
   O: 1 P at 1.48–1.57 Å, 1 Fe at 1.82–1.96 Å

---

Crystal structures of Fe2S

a) Cm, 39.3 Å³ per formula unit, relative energy 0 meV/atom; a = 8.555 Å, b = 3.125 Å, c = 20.577 Å, β = 90.5 °
   Fe: 3 to 5 S at 2.23–3.02 Å, 2 to 6 Fe at 2.40–2.66 Å
   S: 6 to 9 Fe at 2.23–3.02 Å

b) Cm, 40.8 Å³ per formula unit, relative energy 4 meV/atom; a = 10.394 Å, b = 3.144 Å, c = 17.848 Å, β = 101.8 °
   Fe: 2 to 4 S at 2.21–2.55 Å, 1 to 4 Fe at 2.42–2.66 Å
   S: 5 to 7 Fe at 2.21–2.55 Å